Lowest-energy products of mixtures of solids, 0 K (calculated)

Gd2O3 + Bi2O3: no products of lower energy found
4 CeS2 + Ru = 2 Ce2S3 + RuS2   -1.34 ± 0.4 eV

* * *

PuF4 + XeF6: no products of lower energy found
La2Te3 + Pr2Te3: no products of lower energy found
TbBr3 + In: no products of lower energy found
ThSe2 + GeSe2: no products of lower energy found

* * *

MnF4 + CeF4: no products of lower energy found
CsCl + Rh: no products of lower energy found
CdO + Re: no products of lower energy found
2 RhBr3 + 3 Co ⟶ 2 Rh + 3 CoBr2   −206 ± 20 kJ/mol
5 NiF2 + 2 Ta ⟶ 5 Ni + 2 TaF5   −547 ± 30 kJ/mol
SiF4 + SmF3: no products of lower energy found
CeSe2 + ZnSe: no products of lower energy found
SnI4 + NbI5: no products of lower energy found
2 ErCl3 + 7 Mg ⟶ 3 MgCl2 + 2 Mg2Er   −42 ± 30 kJ/mol
PtCl2 + Hg2Cl2 ⟶ Pt + 2 HgCl2   −64 ± 13 kJ/mol